# Crystal structures (computed, from a machine-learned potential, ±0.05 eV per atom)

### Pb5P3BrO12
Space group P6_3/m (No. 176), 42 atoms in the conventional cell
Cell: a = 10.030 Å, c = 7.276 Å
P ×6 at 0.4130 0.3762 0.2500; neighbours 4 O at 1.53–1.57 Å
Pb ×6 at 0.2629 0.0101 0.2500; neighbours 5 O at 2.34–2.63 Å, 2 Br at 3.16 Å
Pb ×4 at 0.6667 0.3333 0.9947; neighbours 9 O at 2.60–2.84 Å
Br ×2 at 0.0000 0.0000 0.0000; neighbours 6 Pb at 3.16 Å
O ×6 at 0.1369 0.6495 0.2500; neighbours 1 P at 1.53 Å, 2 Pb at 2.60 Å
O ×6 at 0.5933 0.4683 0.2500; neighbours 1 P at 1.57 Å, 3 Pb at 2.34–2.61 Å
O ×12 at 0.3641 0.2713 0.0791; neighbours 1 P at 1.54 Å, 3 Pb at 2.60–2.84 Å
Volume 316.9 Å³ per formula unit, formation energy -41.84 eV per formula unit

---

### SrC20
Space group Pm-3 (No. 200), 126 atoms in the conventional cell
Cell: a = 10.988 Å
Sr ×6 at 0.0000 0.2338 0.5000; neighbours 22 C at 2.98–3.34 Å
C ×12 at 0.0646 0.0000 0.3168; neighbours 3 C at 1.42–1.44 Å, 2 Sr at 3.34 Å
C ×24 at 0.1299 0.1059 0.2760; neighbours 3 C at 1.41–1.44 Å, 1 Sr at 3.17 Å
C ×24 at 0.0653 0.2096 0.2352; neighbours 3 C at 1.41–1.44 Å, 1 Sr at 3.01 Å
C ×12 at 0.5647 0.5000 0.8179; neighbours 3 C at 1.42–1.44 Å, 1 Sr at 2.98 Å
C ×24 at 0.6299 0.6059 0.7762; neighbours 3 C at 1.42–1.44 Å, 1 Sr at 3.11 Å
C ×24 at 0.5651 0.7100 0.7353; neighbours 3 C at 1.42–1.44 Å, 1 Sr at 3.28 Å
Volume 221.1 Å³ per formula unit, formation energy 5.96 eV per formula unit

---

### LiPm2Pt
Space group Fm-3m (No. 225), 16 atoms in the conventional cell
Cell: a = 7.123 Å
Li ×4 at 0.5000 0.5000 0.5000; neighbours 8 Pm at 3.08 Å
Pm ×8 at 0.7500 0.2500 0.7500; neighbours 4 Pt at 3.08 Å, 4 Li at 3.08 Å, 6 Pm at 3.56 Å
Pt ×4 at 0.0000 0.0000 0.0000; neighbours 8 Pm at 3.08 Å
Volume 90.3 Å³ per formula unit, formation energy -2.16 eV per formula unit

---

### MgEr2Se4
Space group Pnma (No. 62), 28 atoms in the conventional cell
Cell: a = 8.053 Å, b = 7.546 Å, c = 11.751 Å
Er ×4 at 0.5646 0.2500 0.8143; neighbours 7 Se at 2.79–3.14 Å
Er ×4 at 0.5563 0.7500 0.5185; neighbours 6 Se at 2.65–2.92 Å
Mg ×4 at 0.6744 0.7500 0.8967; neighbours 4 Se at 2.43–2.59 Å
Se ×8 at 0.6239 0.9978 0.3390; neighbours 1 Mg at 2.59 Å, 4 Er at 2.87–3.14 Å
Se ×4 at 0.3818 0.7500 0.9474; neighbours 1 Mg at 2.43 Å, 2 Er at 2.65–2.83 Å
Se ×4 at 0.7384 0.2500 0.6069; neighbours 1 Mg at 2.57 Å, 3 Er at 2.79–2.81 Å
Volume 178.5 Å³ per formula unit, formation energy -12.11 eV per formula unit